# BaSmEuBiO6 polymorphs (computed, from a machine-learned potential, ±6 kJ/mol)

a) F-43m, 158.5 Å³ per formula unit, energy above the lowest 56.5 kJ/mol
   Ba: 12 O at 3.04 Å
   Sm: 6 O at 2.23 Å
   Eu: 12 O at 3.04 Å
   Bi: 6 O at 2.06 Å
   O: 1 Bi at 2.06 Å, 1 Sm at 2.23 Å, 2 Eu at 3.04 Å, 2 Ba at 3.04 Å
b) P-1, 155.4 Å³ per formula unit, energy above the lowest 0.0 kJ/mol
   Ba: 11 O at 2.68–3.63 Å
   Sm: 6 O at 2.26–2.30 Å
   Eu: 8 O at 2.53–3.14 Å
   Bi: 6 O at 2.09–2.10 Å
   O: 1 Bi at 2.09–2.10 Å, 1 Sm at 2.26–2.30 Å, 1 to 2 Ba at 2.68–3.63 Å, 1 to 2 Eu at 2.53–3.14 Å

---

# BaSmEuVO6 polymorphs (±7 meV/atom)

1) F-43m, 139.8 Å³ per formula unit, energy above the lowest 76 meV/atom; a = 8.238 Å
   Ba: 12 O at 2.92 Å
   Sm: 6 O at 2.24 Å
   Eu: 12 O at 2.92 Å
   V: 6 O at 1.88 Å
   O: 1 V at 1.88 Å, 1 Sm at 2.24 Å, 2 Eu at 2.92 Å, 2 Ba at 2.92 Å

2) P2/c, 138.0 Å³ per formula unit, energy above the lowest 0 meV/atom; a = 8.162 Å, b = 8.232 Å, c = 11.523 Å, β = 134.5 °
   Ba: 10 to 12 O at 2.60–3.60 Å
   Sm: 6 O at 2.26–2.32 Å
   Eu: 8 O at 2.26–3.12 Å
   V: 6 O at 1.86–2.04 Å
   O: 1 V at 1.86–2.04 Å, 1 to 2 Eu at 2.26–3.12 Å, 1 Sm at 2.26–2.32 Å, 1 to 2 Ba at 2.60–3.60 Å

---

# BaSn2S3 polymorphs

A) P2_1/m, 158.3 Å³ per formula unit, energy above the lowest 0 meV/atom
   Ba: 7 S at 3.13–3.47 Å
   Sn: 4 to 5 S at 2.44–3.38 Å
   S: 2 to 4 Sn at 2.44–3.38 Å, 2 to 3 Ba at 3.13–3.47 Å

B) Pm, 156.6 Å³ per formula unit, energy above the lowest 52 meV/atom
   Ba: 7 S at 3.06–3.94 Å
   Sn: 3 to 6 S at 2.42–3.40 Å
   S: 1 to 6 Sn at 2.42–3.40 Å, 0 to 4 Ba at 3.06–3.94 Å

---

# BaSnF4 polymorphs

1) P4/nmm, 101.4 Å³ per formula unit, energy above the lowest 0 meV/atom
   Ba: 13 F at 2.61–3.52 Å
   Sn: 5 F at 2.06–2.25 Å
   F: 2 Sn at 2.25 Å, 2 Ba at 2.92 Å
   F: 4 Ba at 2.61 Å
   F: 1 Sn at 2.06 Å, 5 Ba at 3.10–3.52 Å
2) P1, 109.6 Å³ per formula unit, energy above the lowest 84 meV/atom
   Ba: 8 F at 2.66–2.82 Å
   Sn: 6 F at 2.07–2.81 Å
   F: 1 Sn at 2.46 Å, 3 Ba at 2.66–2.76 Å
   F: 2 Sn at 2.08–2.77 Å, 1 Ba at 2.67 Å
   F: 2 Sn at 2.07–2.81 Å, 1 Ba at 2.67 Å
   F: 1 Sn at 2.34 Å, 3 Ba at 2.68–2.82 Å

---

# BaSnN2 polymorphs (±3 kJ/mol)

a) Cmce, 76.8 Å³ per formula unit, relative energy 0.0 kJ/mol; a = 6.137 Å, b = 12.752 Å, c = 7.853 Å
   Ba (0.000, 0.679, 0.581): 8 N at 2.63–3.24 Å
   Sn (0.000, 0.937, 0.652): 4 N at 2.04–2.11 Å
   N (0.000, 0.599, 0.889): 2 Sn at 2.09–2.11 Å, 4 Ba at 2.63–3.24 Å
   N (0.750, 0.850, 0.750): 2 Sn at 2.04 Å, 4 Ba at 2.98–3.04 Å
b) P4/nmm, 70.1 Å³ per formula unit, relative energy 5.8 kJ/mol; a = 4.083 Å, c = 8.415 Å; origin choice 2
   Ba (0.250, 0.250, 0.153): 9 N at 2.62–3.56 Å
   Sn (0.250, 0.250, 0.602): 5 N at 2.02–2.21 Å
   N (0.250, 0.750, 0.500): 4 Sn at 2.21 Å, 4 Ba at 3.56 Å
   N (0.250, 0.250, 0.841): 1 Sn at 2.02 Å, 5 Ba at 2.62–2.89 Å

---

# BaSr2Ca polymorphs (±0.6 kcal/mol)

1) Cm, 213.6 Å³ per formula unit, relative energy 0.6 kcal/mol; a = 14.020 Å, b = 4.224 Å, c = 7.327 Å, β = 100.1 °
   Ba (0.496, 0.000, 0.494): 7 Sr at 4.19–4.31 Å, 3 Ca at 4.20–4.23 Å, 2 Ba at 4.22 Å
   Sr (0.503, 0.500, 0.002): 3 Ca at 4.15–4.29 Å, 4 Ba at 4.19–4.27 Å, 5 Sr at 4.19–4.24 Å
   Sr (0.252, 0.000, 0.756): 4 Ca at 4.19–4.27 Å, 5 Sr at 4.19–4.24 Å, 3 Ba at 4.21–4.31 Å
   Ca (0.247, 0.500, 0.248): 7 Sr at 4.15–4.29 Å, 3 Ba at 4.20–4.23 Å, 2 Ca at 4.22 Å
2) Fm-3m, 208.0 Å³ per formula unit, relative energy 0.0 kcal/mol; a = 9.406 Å
   Ba (0.000, 0.500, 0.500): 8 Sr at 4.07 Å, 6 Ca at 4.70 Å
   Sr (0.250, 0.750, 0.250): 4 Ca at 4.07 Å, 4 Ba at 4.07 Å, 6 Sr at 4.70 Å
   Ca (0.000, 0.500, 0.000): 8 Sr at 4.07 Å, 6 Ba at 4.70 Å